# Crystal structure (computed, ±0.03 eV per atom)

### BaVClO3
Space group Pnma (No. 62), 24 atoms in the conventional cell
Cell: a = 10.392 Å, b = 5.263 Å, c = 7.304 Å
Ba ×4 at 0.3043 0.7500 0.0990
V ×4 at 0.5430 0.2500 0.4514
Cl ×4 at 0.1044 0.7500 0.4256
O ×8 at 0.0957 0.9922 0.9058
O ×4 at 0.8569 0.7500 0.7820
Volume 99.9 Å³ per formula unit, formation energy -16.94 eV per formula unit

---

# Crystal structures (±0.05 eV/atom)

SrLa2Mn3O9
Space group C2/m (No. 12), 60 atoms in the conventional cell
Cell: a = 9.441 Å, b = 5.440 Å, c = 13.395 Å, β = 90.68 °
Sr ×4 at 0.5026 0.5000 0.2508
La ×4 at 0.8306 0.5000 0.9158
La ×4 at 0.6644 0.0000 0.5854
Mn ×2 at 0.5000 0.5000 0.5000
Mn ×4 at 0.8339 0.5000 0.1676
Mn ×4 at 0.6670 0.0000 0.3327
Mn ×2 at 0.0000 0.0000 0.0000
O ×4 at 0.9810 0.5000 0.7683
O ×4 at 0.8143 0.0000 0.4361
O ×4 at 0.6529 0.5000 0.0974
O ×8 at 0.7320 0.2484 0.7403
O ×8 at 0.5657 0.7544 0.4107
O ×8 at 0.8977 0.7477 0.0720
Volume 172.0 Å³ per formula unit, formation energy -2.874 eV/atom

FeZrN2
Space group Pnma (No. 62), 16 atoms in the conventional cell
Cell: a = 6.289 Å, b = 4.444 Å, c = 7.247 Å
Zr ×4 at 0.1008 0.7500 0.1296
Fe ×4 at 0.0778 0.7500 0.6245
N ×4 at 0.0799 0.2500 0.1190
N ×4 at 0.0685 0.2500 0.6237
Volume 50.6 Å³ per formula unit, formation energy -0.888 eV/atom

Nd4Rh4Ge3
Space group C2/c (No. 15), 44 atoms in the conventional cell
Cell: a = 20.972 Å, b = 5.637 Å, c = 7.898 Å, β = 110.12 °
Nd ×8 at 0.3293 0.8834 0.1000
Nd ×8 at 0.0664 0.8513 0.1680
Ge ×4 at 0.5000 0.1472 0.7500
Ge ×8 at 0.1712 0.1196 0.0582
Rh ×8 at 0.4378 0.8644 0.4813
Rh ×8 at 0.2210 0.8487 0.3149
Volume 219.2 Å³ per formula unit, formation energy -0.960 eV/atom

Nb2CAs
Space group P6_3/mmc (No. 194), 8 atoms in the conventional cell
Cell: a = 3.314 Å, c = 11.888 Å
Nb ×4 at 0.3333 0.6667 0.4049
As ×2 at 0.6667 0.3333 0.2500
C ×2 at 0.0000 0.0000 0.5000
Volume 56.5 Å³ per formula unit, formation energy -0.782 eV/atom

Mg14NbC
Space group P1 (No. 1), 16 atoms in the conventional cell
Cell: a = 6.134 Å, b = 6.188 Å, c = 9.369 Å, α = 89.19 °, β = 89.47 °, γ = 75.59 °
Mg ×1 at 0.1838 0.1158 0.3380
Mg ×1 at 0.6877 0.0371 0.3903
Mg ×1 at 0.6592 0.5223 0.8458
Mg ×1 at 0.6103 0.5588 0.3762
Mg ×1 at 0.1266 0.6483 0.8544
Mg ×1 at 0.0991 0.6334 0.3791
Mg ×1 at 0.9202 0.2817 0.6040
Mg ×1 at 0.9083 0.4229 0.1142
Mg ×1 at 0.3866 0.3399 0.6155
Mg ×1 at 0.4323 0.3240 0.1030
Mg ×1 at 0.3463 0.8598 0.6149
Mg ×1 at 0.4465 0.8247 0.0973
Mg ×1 at 0.6910 0.0286 0.8272
Mg ×1 at 0.9312 0.9263 0.1080
Nb ×1 at 0.1742 0.1461 0.8731
C ×1 at 0.3966 0.3302 0.8590
Volume 344.4 Å³ per formula unit, formation energy 0.114 eV/atom

Hf2RhCu
Space group Fm-3m (No. 225), 16 atoms in the conventional cell
Cell: a = 6.467 Å
Hf ×8 at 0.7500 0.7500 0.7500
Cu ×4 at 0.5000 0.5000 0.0000
Rh ×4 at 0.5000 0.0000 0.0000
Volume 67.6 Å³ per formula unit, formation energy -0.481 eV/atom